Relaxed crystal structures (calculated, machine-learned potential, ±0.05 eV/atom)

Na14Mg9P16O56
Space group P1 (No. 1), 95 atoms in the conventional cell
Cell: a = 9.698 Å, b = 10.838 Å, c = 12.705 Å, α = 66.02 °, β = 68.05 °, γ = 72.30 °
Na: neighbours 4 to 9 O at 2.22–3.02 Å
Mg: neighbours 5 to 6 O at 1.96–2.25 Å
P: neighbours 4 O at 1.50–1.66 Å
O: neighbours 1 to 2 P at 1.50–1.66 Å, 0 to 2 Mg at 1.96–2.25 Å, 0 to 3 Na at 2.22–3.02 Å
Volume 1113.3 Å³ per formula unit, formation energy -2.748 eV/atom

Zn3As2
Space group I4_1/acd (No. 142), 160 atoms in the conventional cell, origin choice 2
Cell: a = 11.733 Å, c = 23.557 Å
Zn ×32 at 0.1200 0.8940 0.9376; neighbours 4 As at 2.42–2.72 Å, 2 Zn at 2.98–3.05 Å
Zn ×32 at 0.8895 0.1369 0.3213; neighbours 4 As at 2.46–2.80 Å
Zn ×32 at 0.8621 0.3667 0.0538; neighbours 4 As at 2.45–2.77 Å, 1 Zn at 3.05 Å
As ×32 at 0.7526 0.7559 0.8766; neighbours 6 Zn at 2.44–2.77 Å
As ×16 at 0.0000 0.7500 0.2489; neighbours 6 Zn at 2.48–2.66 Å
As ×16 at 0.7566 0.0000 0.2500; neighbours 6 Zn at 2.42–2.80 Å
Volume 101.3 Å³ per formula unit, formation energy -0.234 eV/atom

Na4NiO4
Space group P1 (No. 1), 72 atoms in the conventional cell
Cell: a = 5.840 Å, b = 9.768 Å, c = 17.770 Å, α = 83.84 °, β = 88.65 °, γ = 88.22 °
Na: neighbours 4 to 6 O at 2.16–3.03 Å
Ni: neighbours 4 O at 1.75–1.88 Å
O: neighbours 1 Ni at 1.75–1.88 Å, 4 to 6 Na at 2.16–3.03 Å
Volume 125.9 Å³ per formula unit, formation energy -1.277 eV/atom

MnNi2In
Space group Fm-3m (No. 225), 16 atoms in the conventional cell
Cell: a = 6.026 Å
Mn ×4 at 0.0000 0.5000 0.5000; neighbours 8 Ni at 2.61 Å, 6 In at 3.01 Å
In ×4 at 0.5000 0.0000 0.0000; neighbours 8 Ni at 2.61 Å, 6 Mn at 3.01 Å
Ni ×8 at 0.7500 0.7500 0.2500; neighbours 4 Mn at 2.61 Å, 4 In at 2.61 Å, 6 Ni at 3.01 Å
Volume 54.7 Å³ per formula unit, formation energy -0.230 eV/atom
Same arrangement of atoms: Li2AgHg, MgY2Os, TmLuPd2, Zr2TcRu

Relaxed crystal structure (±1.2 kcal/mol per atom)

### BaMg14Nb
Space group P-6m2 (No. 187), 16 atoms in the conventional cell
Cell: a = 6.551 Å, c = 10.362 Å
Ba ×1 at 0.6667 0.3333 0.0000; neighbours 12 Mg at 3.28–3.39 Å
Mg ×3 at 0.6853 0.8426 0.0000; neighbours 10 Mg at 3.09–3.46 Å, 2 Ba at 3.28 Å
Mg ×3 at 0.6594 0.8297 0.5000; neighbours 10 Mg at 3.04–3.35 Å, 2 Nb at 3.28 Å
Mg ×6 at 0.8328 0.1672 0.2721; neighbours 1 Nb at 3.02 Å, 10 Mg at 3.04–3.37 Å, 1 Ba at 3.39 Å
Mg ×2 at 0.3333 0.6667 0.2363; neighbours 12 Mg at 3.16–3.30 Å
Nb ×1 at 0.6667 0.3333 0.5000; neighbours 12 Mg at 3.02–3.28 Å
Volume 385.1 Å³ per formula unit, formation energy 59 kcal/mol